Crystal structures (computed, ±0.05 eV/atom)

LiFeSiO4
Space group Pna2_1 (No. 33), 28 atoms in the conventional cell
Cell: a = 11.067 Å, b = 5.274 Å, c = 5.830 Å
Li ×4 at 0.1683 0.1741 0.5315; neighbours 4 O at 1.88–2.16 Å
Fe ×4 at 0.5782 0.8269 0.7528; neighbours 4 O at 1.86–1.89 Å
Si ×4 at 0.4152 0.3262 0.7449; neighbours 4 O at 1.63 Å
O ×4 at 0.8437 0.2312 0.9834; neighbours 1 Si at 1.63 Å, 1 Fe at 1.86 Å, 1 Li at 2.16 Å
O ×4 at 0.9390 0.8696 0.7578; neighbours 1 Si at 1.63 Å, 1 Fe at 1.86 Å, 1 Li at 2.00 Å
O ×4 at 0.5431 0.1733 0.7260; neighbours 1 Si at 1.63 Å, 1 Fe at 1.87 Å, 1 Li at 1.96 Å
O ×4 at 0.8342 0.2487 0.5219; neighbours 1 Si at 1.63 Å, 1 Li at 1.88 Å, 1 Fe at 1.89 Å
Volume 85.1 Å³ per formula unit, formation energy −2.430 eV/atom

Mg2Cu2H12P2O15
Space group C2/c (No. 15), 132 atoms in the conventional cell
Cell: a = 22.282 Å, b = 5.002 Å, c = 10.461 Å, β = 100.06 °
Mg ×8 at 0.1216 0.8433 0.9659; neighbours 6 O at 2.04–2.11 Å
Cu ×8 at 0.2454 0.8473 0.8671; neighbours 5 O at 1.94–2.35 Å
P ×8 at 0.3442 0.8247 0.7271; neighbours 4 O at 1.51–1.60 Å
H ×8 at 0.2287 0.1057 0.0675; neighbours 1 O at 0.97 Å
H ×8 at 0.1044 0.3145 0.0872; neighbours 1 O at 0.99 Å
H ×8 at 0.0942 0.0663 0.1680; neighbours 1 O at 0.98 Å
H ×8 at 0.0207 0.5557 0.8592; neighbours 1 O at 0.98 Å
H ×8 at 0.4969 0.2860 0.9341; neighbours 1 O at 0.97 Å
H ×8 at 0.4635 0.6911 0.7320; neighbours 1 O at 0.97 Å
O ×8 at 0.3633 0.8932 0.8707; neighbours 1 P at 1.53 Å, 1 Mg at 2.06 Å
O ×8 at 0.2772 0.7037 0.7145; neighbours 1 P at 1.60 Å, 2 Cu at 1.99 Å
O ×8 at 0.3854 0.6087 0.6861; neighbours 1 P at 1.53 Å, 1 Mg at 2.06 Å
O ×8 at 0.3412 0.0730 0.6437; neighbours 1 P at 1.51 Å, 1 Mg at 2.04 Å, 1 Cu at 2.35 Å
O ×8 at 0.2136 0.9446 0.0217; neighbours 1 H at 0.97 Å, 2 Cu at 1.94–1.99 Å, 1 Mg at 2.09 Å
O ×8 at 0.0864 0.1334 0.0785; neighbours 2 H at 0.98 Å, 1 Mg at 2.11 Å
O ×8 at 0.0340 0.7136 0.9114; neighbours 2 H at 0.97 Å, 1 Mg at 2.04 Å
O ×4 at 0.0000 0.3019 0.7500; neighbours 2 H at 0.97 Å
Volume 287.0 Å³ per formula unit, formation energy −1.704 eV/atom

HgTl2Te
Space group R-3m (No. 166), 12 atoms in the conventional cell
Cell: a = 4.921 Å, c = 17.578 Å
Tl ×6 at 0.0000 0.0000 0.2549; neighbours 3 Hg at 3.16 Å, 3 Te at 3.24 Å
Hg ×3 at 0.6667 0.3333 0.3333; neighbours 6 Tl at 3.16 Å
Te ×3 at 0.0000 0.0000 0.5000; neighbours 6 Tl at 3.24 Å
Volume 122.6 Å³ per formula unit, formation energy −0.147 eV/atom

* * *

Crystal structures (±0.04 eV/atom)

### SrU2I2O13
Space group P2_1/c (No. 14), 72 atoms in the conventional cell
Cell: a = 7.693 Å, b = 6.928 Å, c = 21.275 Å, β = 100.12 °
Sr ×4; neighbours 9 O at 2.55–3.14 Å
U ×4; neighbours 7 O at 1.83–2.52 Å
U ×4; neighbours 7 O at 1.83–2.64 Å
I ×4; neighbours 3 O at 1.80–1.82 Å
I ×4; neighbours 3 O at 1.79–1.83 Å
O ×4; neighbours 1 I at 1.82 Å, 1 U at 2.47 Å
O ×4; neighbours 1 I at 1.80 Å, 1 Sr at 2.62 Å
O ×4; neighbours 1 I at 1.81 Å, 1 Sr at 2.59 Å
O ×4; neighbours 1 I at 1.83 Å, 2 U at 2.52–2.64 Å
O ×4; neighbours 1 I at 1.80 Å, 1 U at 2.31 Å
O ×4; neighbours 1 I at 1.79 Å, 1 Sr at 2.55 Å
O ×4; neighbours 1 U at 1.84 Å, 1 Sr at 2.62 Å
O ×4; neighbours 1 U at 1.83 Å, 1 Sr at 2.59 Å
O ×4; neighbours 3 U at 2.20–2.38 Å, 1 Sr at 3.14 Å
O ×4; neighbours 1 U at 1.83 Å, 1 Sr at 2.56 Å
O ×4; neighbours 1 U at 1.84 Å, 1 Sr at 2.64 Å
O ×4; neighbours 3 U at 2.16–2.25 Å
O ×4; neighbours 1 Sr at 2.86 Å
Volume 279.1 Å³ per formula unit, formation energy -1.905 eV/atom

### Li4Fe5TiO12
Space group C2 (No. 5), 44 atoms in the conventional cell
Cell: a = 5.120 Å, b = 8.761 Å, c = 9.987 Å, β = 91.51 °
Li ×4; neighbours 5 O at 1.97–2.37 Å
Li ×4; neighbours 5 O at 1.99–2.39 Å
Ti ×2; neighbours 6 O at 1.93–2.02 Å
Fe ×2; neighbours 6 O at 1.86–2.12 Å
Fe ×2; neighbours 6 O at 1.98–2.06 Å
Fe ×2; neighbours 6 O at 1.99–2.04 Å
Fe ×2; neighbours 6 O at 2.00–2.05 Å
Fe ×2; neighbours 6 O at 1.97–2.07 Å
O ×4; neighbours 2 Fe at 1.99–2.06 Å, 2 Li at 1.99–2.12 Å, 1 Ti at 2.02 Å
O ×4; neighbours 3 Fe at 1.87–2.03 Å, 1 Li at 2.04 Å
O ×4; neighbours 3 Fe at 1.97–2.12 Å, 2 Li at 1.97–1.99 Å
O ×4; neighbours 3 Fe at 1.86–2.07 Å, 2 Li at 2.15–2.39 Å
O ×4; neighbours 1 Ti at 1.93 Å, 2 Fe at 1.99–2.04 Å, 2 Li at 2.32–2.37 Å
O ×4; neighbours 1 Ti at 1.93 Å, 2 Fe at 1.98–2.03 Å, 1 Li at 2.04 Å
Volume 223.9 Å³ per formula unit, formation energy -1.979 eV/atom

### Y2O3
Space group Pnma (No. 62), 20 atoms in the conventional cell
Cell: a = 5.955 Å, b = 3.302 Å, c = 12.837 Å
Y ×4; neighbours 8 O at 2.27–2.64 Å
Y ×4; neighbours 7 O at 2.22–2.57 Å
O ×4; neighbours 5 Y at 2.22–2.64 Å
O ×4; neighbours 5 Y at 2.32–2.41 Å
O ×4; neighbours 5 Y at 2.27–2.48 Å
Volume 63.1 Å³ per formula unit, formation energy -3.891 eV/atom

### Cs5Nb2S4Br9
Space group Immm (No. 71), 40 atoms in the conventional cell
Cell: a = 7.370 Å, b = 10.857 Å, c = 16.518 Å
Cs ×8; neighbours 8 Br at 3.50–3.74 Å, 2 S at 3.83 Å
Cs ×2; neighbours 6 Br at 3.47–3.69 Å
Nb ×4; neighbours 4 S at 2.49 Å, 4 Br at 2.68–2.77 Å
S ×8; neighbours 1 S at 2.01 Å, 2 Nb at 2.49 Å, 2 Cs at 3.83 Å
Br ×8; neighbours 1 Nb at 2.68 Å, 4 Cs at 3.62–3.73 Å
Br ×8; neighbours 1 Nb at 2.77 Å, 4 Cs at 3.47–3.74 Å
Br ×2; neighbours 6 Cs at 3.59–3.69 Å
Volume 660.9 Å³ per formula unit, formation energy -1.542 eV/atom

### CoPSe
Space group Pbca (No. 61), 24 atoms in the conventional cell
Cell: a = 5.570 Å, b = 5.640 Å, c = 11.150 Å
Co ×8; neighbours 3 P at 2.22–2.25 Å, 3 Se at 2.36–2.41 Å
P ×8; neighbours 3 Co at 2.22–2.25 Å, 1 Se at 2.31 Å
Se ×8; neighbours 1 P at 2.31 Å, 3 Co at 2.36–2.41 Å
Volume 43.8 Å³ per formula unit, formation energy -0.545 eV/atom

### NdSe
Space group Fm-3m (No. 225), 8 atoms in the conventional cell
Cell: a = 5.877 Å
Nd ×4; neighbours 6 Se at 2.94 Å
Se ×4; neighbours 6 Nd at 2.94 Å
Volume 50.7 Å³ per formula unit, formation energy -2.162 eV/atom
Same arrangement of atoms: BaO, ErH, EuO, SiC

### U2O5
Space group R-3m (No. 166), 63 atoms in the conventional cell
Cell: a = 3.843 Å, c = 57.083 Å
U ×6; neighbours 8 O at 1.90–2.33 Å
U ×6; neighbours 11 O at 2.14–2.88 Å
U ×6; neighbours 11 O at 2.24–2.61 Å
O ×6; neighbours 3 U at 2.23 Å
O ×6; neighbours 4 U at 2.14–2.42 Å
O ×6; neighbours 4 U at 1.90–2.69 Å
O ×6; neighbours 4 U at 2.24–2.47 Å
O ×6; neighbours 4 U at 2.28–2.88 Å
O ×6; neighbours 4 U at 2.33–2.45 Å
O ×6; neighbours 4 U at 2.00–2.51 Å
O ×3; neighbours 6 U at 2.61 Å
Volume 81.1 Å³ per formula unit, formation energy -3.406 eV/atom

### CuGa2O4
Space group Imma (No. 74), 28 atoms in the conventional cell
Cell: a = 5.670 Å, b = 5.770 Å, c = 8.630 Å
Ga ×4; neighbours 4 O at 1.86–1.88 Å
Ga ×4; neighbours 6 O at 1.97–2.01 Å
Cu ×4; neighbours 6 O at 1.97–2.26 Å
O ×8; neighbours 3 Ga at 1.86–1.97 Å, 1 Cu at 2.26 Å
O ×8; neighbours 2 Ga at 1.88–2.01 Å, 2 Cu at 1.97 Å
Volume 70.6 Å³ per formula unit, formation energy -1.853 eV/atom